# V3J, J = Ni, Pd and Pt, space group Pm-3n (No. 223) (computed, ±0.05 eV per atom)

| compound | a (Å) | volume per formula unit (Å³) | formation energy (eV per formula unit) |
| --- | --- | --- | --- |
| V3Ni | 4.675 | 51.1 | -0.54 |
| V3Pd | 4.802 | 55.4 | -0.74 |
| V3Pt | 4.799 | 55.3 | -1.90 |

---

# VG2, G = Cl, Br and I, space group P-3m1 (No. 164) (±0.7 kcal/mol per atom)

| compound | a (Å) | c (Å) | volume per formula unit (Å³) | G–V distance (Å) | energy of formation (kcal/mol) |
| --- | --- | --- | --- | --- | --- |
| VCl2 | 3.595 | 5.751 | 64.4 | 2.48 | -111 |
| VBr2 | 3.778 | 6.135 | 75.9 | 2.63 | -82 |
| VI2 | 4.057 | 6.683 | 95.3 | 2.84 | -51 |

---

# VX2Al, X = Mn, Fe, Co and Ni, space group Fm-3m (No. 225) (±1.2 kcal/mol per atom)

compound	a (Å)	X–Al distance (Å)	formation energy (kcal/mol)
VMn2Al	5.848	2.53	-26
VFe2Al	5.713	2.47	-31
VCo2Al	5.751	2.49	-37
VNi2Al	5.784	2.50	-36

---

# VCo2A, A = Si, Ge and Sn, space group Fm-3m (No. 225) (±0.05 eV/atom)

| compound | a (Å) | A–Co distance (Å) | formation energy (eV/atom) |
| --- | --- | --- | --- |
| VCo2Si | 5.662 | 2.45 | −0.389 |
| VCo2Ge | 5.755 | 2.49 | −0.250 |
| VCo2Sn | 5.997 | 2.60 | −0.143 |

---

# VR3, R = Ni, Pd and Pt, space group R-3m (No. 166) (±5 kJ/mol per atom)

compound  a (Å)  c (Å)   volume per formula unit (Å³)  shortest distance from R (Å)  formation energy (kJ/mol)
VNi3      2.519  24.637  45.1                          2.49                          -4
VPd3      2.730  26.397  56.8                          2.62                          -77
VPt3      2.734  26.875  58.0                          2.63                          -124

---

# VX2Si, X = Fe, Ru and Os, space group Fm-3m (No. 225)

- VFe2Si: a 5.630 Å, volume per formula unit 44.6 Å³, formation energy from the elements -144 kJ/mol
- VRu2Si: a 5.885 Å, volume per formula unit 51.0 Å³, formation energy from the elements -218 kJ/mol
- VOs2Si: a 5.928 Å, volume per formula unit 52.1 Å³, formation energy from the elements -112 kJ/mol